# Crystal structures of VP2O7 (calculated, machine-learned potential, ±7 meV/atom)

A) P2_1/c, 123.0 Å³ per formula unit, energy above the lowest 33 meV/atom; a = 7.121 Å, b = 7.911 Å, c = 9.330 Å, β = 110.6 °
   V: 6 O at 1.81–1.98 Å
   P: 4 O at 1.49–1.59 Å
   O: 1 to 2 P at 1.49–1.59 Å, 0 to 1 V at 1.81–1.98 Å

B) P1, 126.9 Å³ per formula unit, energy above the lowest 238 meV/atom; a = 4.245 Å, b = 7.938 Å, c = 8.186 Å, α = 73.5 °, β = 77.4 °, γ = 76.5 °
   V: 6 O at 1.59–2.66 Å
   P: 3 to 4 O at 1.47–1.61 Å
   O: 0 to 2 V at 1.59–2.66 Å, 0 to 2 P at 1.47–1.61 Å

C) P2_1/c, 124.0 Å³ per formula unit, energy above the lowest 31 meV/atom; a = 8.344 Å, b = 5.113 Å, c = 13.175 Å, β = 118.1 °
   V: 6 O at 1.82–1.98 Å
   P: 4 O at 1.49–1.59 Å
   O: 1 to 2 P at 1.49–1.59 Å, 0 to 1 V at 1.82–1.98 Å

D) P-1, 118.8 Å³ per formula unit, energy above the lowest 125 meV/atom; a = 6.096 Å, b = 6.282 Å, c = 6.790 Å, α = 89.0 °, β = 66.5 °, γ = 85.3 °
   V: 6 O at 1.82–2.07 Å
   P: 4 O at 1.45–1.60 Å
   O: 1 to 2 P at 1.45–1.60 Å, 0 to 2 V at 1.82–2.07 Å

E) P-1, 122.1 Å³ per formula unit, energy above the lowest 28 meV/atom; a = 5.084 Å, b = 6.568 Å, c = 7.811 Å, α = 69.6 °, β = 87.4 °, γ = 88.0 °
   V: 6 O at 1.83–1.96 Å
   P: 4 O at 1.49–1.59 Å
   O: 1 to 2 P at 1.49–1.59 Å, 0 to 1 V at 1.83–1.96 Å

F) C2/c, 119.2 Å³ per formula unit, energy above the lowest 0 meV/atom; a = 14.997 Å, b = 4.147 Å, c = 9.506 Å, β = 126.3 °
   V: 6 O at 1.59–2.56 Å
   P: 4 O at 1.48–1.59 Å
   O: 0 to 2 V at 1.59–2.56 Å, 0 to 2 P at 1.48–1.59 Å

G) P2_1/c, 111.3 Å³ per formula unit, energy above the lowest 120 meV/atom; a = 6.910 Å, b = 7.955 Å, c = 8.890 Å, β = 114.3 °
   V: 6 O at 1.77–2.13 Å
   P: 4 O at 1.45–1.59 Å
   O: 1 to 2 P at 1.45–1.59 Å, 0 to 2 V at 1.77–2.13 Å

H) C2/c, 113.5 Å³ per formula unit, energy above the lowest 45 meV/atom; a = 9.409 Å, b = 7.962 Å, c = 12.980 Å, β = 111.0 °
   V: 6 O at 1.83–1.97 Å
   P: 4 O at 1.50–1.59 Å
   O: 1 to 2 P at 1.50–1.59 Å, 0 to 1 V at 1.83–1.97 Å